# Relaxed crystal structures (calculated, ±0.7 kcal/mol per atom)

MgY5Mo2O12
Space group P1 (No. 1), 20 atoms in the conventional cell
Cell: a = 5.713 Å, b = 6.786 Å, c = 7.489 Å, α = 105.79 °, β = 91.90 °, γ = 111.84 °
Y ×1 at 0.4901 0.0333 0.4967
Y ×1 at 0.7806 0.6295 0.1876
Y ×1 at 0.1716 0.3472 0.8393
Y ×1 at 0.1596 0.3587 0.3328
Y ×1 at 0.8118 0.6036 0.6489
Mg ×1 at 0.3721 0.6951 0.6744
Mo ×1 at 0.7255 0.0035 0.0012
Mo ×1 at 0.2967 0.9954 0.0044
O ×1 at 0.0115 0.9816 0.1849
O ×1 at 0.0016 0.9938 0.8225
O ×1 at 0.5057 0.0191 0.7882
O ×1 at 0.5033 0.9736 0.2009
O ×1 at 0.8826 0.2904 0.5618
O ×1 at 0.5815 0.6947 0.4503
O ×1 at 0.1071 0.6881 0.4570
O ×1 at 0.1310 0.6680 0.8653
O ×1 at 0.3987 0.3298 0.0934
O ×1 at 0.9156 0.3521 0.0842
O ×1 at 0.5934 0.6592 0.8990
O ×1 at 0.3852 0.3315 0.5769
Volume 256.4 Å³ per formula unit, formation energy −1482 kcal/mol

MgYMo3O8
Space group R3m (No. 160), 39 atoms in the conventional cell
Cell: a = 5.730 Å, c = 15.956 Å
Y ×3 at 0.0000 0.0000 0.1986
Mg ×3 at 0.3333 0.6667 0.1719
Mo ×9 at 0.5189 0.0378 0.3465
O ×9 at 0.1806 0.3612 0.2739
O ×3 at 0.3333 0.6667 0.4060
O ×9 at 0.8287 0.1713 0.4300
O ×3 at 0.6667 0.3333 0.2574
Volume 151.2 Å³ per formula unit, formation energy −759 kcal/mol

MgYMo3O8
Space group P3m1 (No. 156), 13 atoms in the conventional cell
Cell: a = 5.817 Å, c = 5.209 Å
Y ×1 at 0.0000 0.0000 0.7759
Mg ×1 at 0.6667 0.3333 0.8094
Mo ×3 at 0.4765 0.9530 0.2583
O ×3 at 0.1716 0.3433 0.4972
O ×1 at 0.3333 0.6667 0.9862
O ×3 at 0.3549 0.1775 0.0337
O ×1 at 0.6667 0.3333 0.4469
Volume 152.7 Å³ per formula unit, formation energy −756 kcal/mol

MgY5Mo2O12
Space group C2 (No. 5), 40 atoms in the conventional cell
Cell: a = 12.253 Å, b = 5.809 Å, c = 7.371 Å, β = 107.21 °
Y ×2 at 0.5000 0.9988 0.0000
Y ×4 at 0.6945 0.4999 0.3548
Y ×4 at 0.7959 0.0013 0.1501
Mg ×2 at 0.5000 0.4983 0.0000
Mo ×2 at 0.5000 0.7912 0.5000
Mo ×2 at 0.0000 0.7076 0.5000
O ×4 at 0.5002 0.4992 0.2974
O ×4 at 0.9874 0.5055 0.7032
O ×4 at 0.8593 0.2317 0.9370
O ×4 at 0.6405 0.2680 0.0615
O ×4 at 0.6700 0.2613 0.5981
O ×4 at 0.8270 0.2352 0.4027
Volume 250.6 Å³ per formula unit, formation energy −1522 kcal/mol

MgZn2Mo3O8
Space group P1 (No. 1), 14 atoms in the conventional cell
Cell: a = 5.146 Å, b = 5.753 Å, c = 6.153 Å, α = 62.69 °, β = 73.20 °, γ = 89.43 °
Mg ×1 at 0.5334 0.4616 0.0796
Zn ×1 at 0.6970 0.7267 0.5385
Zn ×1 at 0.9922 0.2366 0.5122
Mo ×1 at 0.4560 0.0099 0.9885
Mo ×1 at 0.0667 0.7433 0.9760
Mo ×1 at 0.0625 0.2730 0.9777
O ×1 at 0.8129 0.3834 0.2395
O ×1 at 0.3057 0.6314 0.7457
O ×1 at 0.7825 0.9133 0.1727
O ×1 at 0.2558 0.1347 0.7223
O ×1 at 0.7560 0.3611 0.7818
O ×1 at 0.7607 0.8504 0.7863
O ×1 at 0.2657 0.1430 0.2418
O ×1 at 0.2529 0.6314 0.2373
Volume 153.3 Å³ per formula unit, formation energy −615 kcal/mol

MgZn2Mo2O8
Space group P2 (No. 3), 13 atoms in the conventional cell
Cell: a = 4.807 Å, b = 6.947 Å, c = 4.878 Å, β = 102.26 °
Mg ×1 at 0.0000 0.9211 0.0000
Zn ×1 at 0.0000 0.5315 0.0000
Zn ×1 at 0.5000 0.2086 0.0000
Mo ×1 at 0.5000 0.8767 0.5000
Mo ×1 at 0.0000 0.2008 0.5000
O ×2 at 0.7490 0.7219 0.7560
O ×2 at 0.8043 0.3718 0.2292
O ×2 at 0.7398 0.9716 0.2710
O ×2 at 0.7589 0.1174 0.7394
Volume 159.2 Å³ per formula unit, formation energy −598 kcal/mol

---

# Relaxed crystal structures (±1.2 kcal/mol per atom)

MgZn2Mo4O12
Space group Pm (No. 6), 19 atoms in the conventional cell
Cell: a = 5.171 Å, b = 7.563 Å, c = 5.265 Å, β = 90.45 °
Mg ×1 at 0.9931 0.5000 0.0305
Zn ×1 at 0.4838 0.5000 0.5103
Zn ×1 at 0.9919 0.0000 0.9602
Mo ×2 at 0.4921 0.7538 0.9739
Mo ×2 at 0.9904 0.7578 0.4828
O ×2 at 0.6686 0.3175 0.2939
O ×2 at 0.1623 0.1937 0.1563
O ×2 at 0.8135 0.6845 0.7977
O ×2 at 0.2982 0.7965 0.6783
O ×1 at 0.1114 0.5000 0.4138
O ×1 at 0.6118 0.0000 0.0026
O ×1 at 0.3728 0.5000 0.9215
O ×1 at 0.9069 0.0000 0.5264
Volume 205.9 Å³ per formula unit, formation energy -855 kcal/mol

---

MgZrMo2O8
Space group Cm (No. 8), 24 atoms in the conventional cell
Cell: a = 9.554 Å, b = 5.773 Å, c = 6.202 Å, β = 98.76 °
Mg ×2 at 0.7916 0.5000 0.8803
Zr ×2 at 0.4952 0.5000 0.0276
Mo ×2 at 0.1411 0.5000 0.6967
Mo ×2 at 0.8645 0.5000 0.3426
O ×4 at 0.8897 0.7263 0.1136
O ×4 at 0.1176 0.2230 0.8282
O ×2 at 0.3278 0.5000 0.7343
O ×2 at 0.6657 0.5000 0.2522
O ×2 at 0.0985 0.5000 0.4128
O ×2 at 0.9035 0.5000 0.6450
Volume 169.1 Å³ per formula unit, formation energy -667 kcal/mol

---

MgZrMo2O8
Space group C2 (No. 5), 24 atoms in the conventional cell
Cell: a = 8.823 Å, b = 6.254 Å, c = 5.672 Å, β = 94.86 °
Mg ×2 at 0.5000 0.4912 0.0000
Zr ×2 at 0.5000 0.4813 0.5000
Mo ×4 at 0.3880 0.9919 0.8355
O ×4 at 0.5912 0.7182 0.2650
O ×4 at 0.8313 0.0026 0.2282
O ×4 at 0.4039 0.2799 0.7270
O ×4 at 0.3788 0.0212 0.1537
Volume 155.9 Å³ per formula unit, formation energy -668 kcal/mol

---

RbMg6Mo
Space group P4/mmm (No. 123), 8 atoms in the conventional cell
Cell: a = 6.856 Å, c = 4.200 Å
Rb ×1 at 0.0000 0.0000 0.5000
Mg ×2 at 0.0000 0.5000 0.5000
Mg ×4 at 0.7061 0.2939 0.0000
Mo ×1 at 0.5000 0.5000 0.5000
Volume 197.4 Å³ per formula unit, formation energy 76 kcal/mol

---

MgMoRu2
Space group Fm-3m (No. 225), 16 atoms in the conventional cell
Cell: a = 6.132 Å
Mg ×4 at 0.5000 0.5000 0.0000
Mo ×4 at 0.5000 0.0000 0.0000
Ru ×8 at 0.2500 0.7500 0.2500
Volume 57.6 Å³ per formula unit, formation energy -4 kcal/mol

---

MgMo2S4
Space group Pm (No. 6), 7 atoms in the conventional cell
Cell: a = 5.673 Å, b = 3.121 Å, c = 6.993 Å, β = 95.56 °
Mg ×1 at 0.6977 0.0000 0.3884
Mo ×1 at 0.7734 0.5000 0.9095
Mo ×1 at 0.1399 0.0000 0.1740
S ×1 at 0.0670 0.0000 0.8391
S ×1 at 0.4699 0.5000 0.1500
S ×1 at 0.5499 0.0000 0.7084
S ×1 at 0.0522 0.5000 0.4139
Volume 123.2 Å³ per formula unit, formation energy -113 kcal/mol

---

MgMo2S4
Space group F-43m (No. 216), 56 atoms in the conventional cell
Cell: a = 10.127 Å
Mg ×4 at 0.5000 0.0000 0.0000
Mg ×4 at 0.7500 0.2500 0.2500
Mo ×16 at 0.1056 0.1056 0.1056
S ×16 at 0.3610 0.8610 0.8610
S ×16 at 0.8776 0.1224 0.1224
Volume 129.8 Å³ per formula unit, formation energy -149 kcal/mol

---

MgMo6S8
Space group P-1 (No. 2), 30 atoms in the conventional cell
Cell: a = 6.489 Å, b = 6.489 Å, c = 12.891 Å, α = 91.11 °, β = 94.00 °, γ = 95.11 °
Mg ×2 at 0.6149 0.4193 0.7429
Mo ×2 at 0.7164 0.9018 0.5243
Mo ×2 at 0.7213 0.9067 0.0234
Mo ×2 at 0.9095 0.0512 0.3615
Mo ×2 at 0.9574 0.2743 0.5433
Mo ×2 at 0.9129 0.0472 0.8635
Mo ×2 at 0.9511 0.2863 0.0450
S ×2 at 0.6395 0.2246 0.4367
S ×2 at 0.6336 0.2329 0.9337
S ×2 at 0.7706 0.1082 0.6825
S ×2 at 0.7075 0.7126 0.3592
S ×2 at 0.7706 0.1157 0.1808
S ×2 at 0.7107 0.7144 0.8597
S ×2 at 0.8709 0.6224 0.6183
S ×2 at 0.8752 0.6272 0.1129
Volume 269.6 Å³ per formula unit, formation energy -301 kcal/mol